Crystal structure (computed, ±0.03 eV per atom)

CuEuMo2O8
Space group Pbca (No. 61), 96 atoms in the conventional cell
Cell: a = 9.724 Å, b = 14.656 Å, c = 10.270 Å
Eu ×8 at 0.7759 0.1047 0.9667; neighbours 8 O at 2.34–2.46 Å
Cu ×8 at 0.6913 0.8091 0.8197; neighbours 3 O at 1.88–2.11 Å
Mo ×8 at 0.1752 0.1524 0.8957; neighbours 4 O at 1.74–1.80 Å
Mo ×8 at 0.0017 0.0567 0.2776; neighbours 4 O at 1.75–1.82 Å
O ×8 at 0.9018 0.6267 0.1163; neighbours 1 Mo at 1.77 Å, 1 Eu at 2.34 Å
O ×8 at 0.9971 0.1621 0.9122; neighbours 1 Mo at 1.75 Å, 1 Eu at 2.38 Å
O ×8 at 0.2410 0.7285 0.0086; neighbours 1 Mo at 1.80 Å, 1 Cu at 1.91 Å, 1 Eu at 2.46 Å
O ×8 at 0.0879 0.4731 0.1353; neighbours 1 Mo at 1.75 Å, 1 Eu at 2.40 Å
O ×8 at 0.2769 0.9605 0.4235; neighbours 1 Mo at 1.74 Å, 1 Eu at 2.40 Å
O ×8 at 0.1128 0.8727 0.8206; neighbours 1 Mo at 1.82 Å, 1 Cu at 1.88 Å, 1 Eu at 2.46 Å
O ×8 at 0.6137 0.4952 0.8336; neighbours 1 Mo at 1.75 Å, 1 Eu at 2.37 Å
O ×8 at 0.2273 0.3186 0.2353; neighbours 1 Mo at 1.77 Å, 1 Cu at 2.11 Å, 1 Eu at 2.41 Å
Volume 182.9 Å³ per formula unit, formation energy -26.21 eV per formula unit


Lowest-energy products of mixtures of solids, 0 K

EuN + NH3: no products of lower energy found
RuSe2 + MnSe: no products of lower energy found
HoCl3 + 3 K = Ho + 3 KCl   -82 ± 3 kcal/mol


EuN + LuN: no products of lower energy found
BCl3 + CCl3: no products of lower energy found
RhBr3 + SbBr3: no products of lower energy found
Tl2Te + MgTe: no products of lower energy found
3 GeS + 2 Lu = 3 Ge + Lu2S3   -9.86 ± 0.3 eV
Gd2O3 + In: no products of lower energy found
2 VF5 + 5 Mn = 4 MnF2 + VF2 + VMn   -13.90 ± 0.3 eV
BiI3 + TbI3: no products of lower energy found
MoS2 + TcS2: no products of lower energy found
PmN + Ta3N5: no products of lower energy found


EuN + Al → Eu + AlN   -77 ± 20 kJ/mol
EuF3 + CeF4: no products of lower energy found